Crystal structures (computed, from a machine-learned potential, ±3 kJ/mol per atom)

### Ta3S2
Space group Aem2 (No. 39), 40 atoms in the conventional cell
Cell: a = 7.475 Å, b = 17.213 Å, c = 5.598 Å
Ta ×4 at 0.8455 0.7500 0.4810; neighbours 2 S at 2.45 Å
Ta ×4 at 0.5052 0.7500 0.7443; neighbours 4 Ta at 2.80–2.89 Å
Ta ×8 at 0.7812 0.8336 0.0000; neighbours 3 S at 2.44–2.53 Å, 2 Ta at 2.88–2.89 Å
Ta ×8 at 0.3954 0.8926 0.9931; neighbours 4 S at 2.43–2.68 Å
S ×8 at 0.6730 0.9601 0.8686; neighbours 4 Ta at 2.44–2.68 Å
S ×8 at 0.9161 0.8845 0.3709; neighbours 4 Ta at 2.43–2.53 Å
Volume 90.0 Å³ per formula unit, formation energy -427 kJ/mol

### Ta27S50
Space group P1 (No. 1), 77 atoms in the conventional cell
Cell: a = 10.243 Å, b = 10.259 Å, c = 14.435 Å, α = 100.73 °, β = 90.10 °, γ = 107.71 °
Ta: neighbours 6 S at 2.35–2.56 Å
S: neighbours 3 to 4 Ta at 2.35–2.56 Å
Volume 1416.8 Å³ per formula unit, formation energy -9090 kJ/mol

### TaS2
Space group P-3m1 (No. 164), 3 atoms in the conventional cell
Cell: a = 3.348 Å, c = 5.862 Å
Ta ×1 at 0.0000 0.0000 0.0000; neighbours 6 S at 2.46 Å
S ×2 at 0.6667 0.3333 0.7393; neighbours 3 Ta at 2.46 Å
Volume 56.9 Å³ per formula unit, formation energy -334 kJ/mol

### Ta20Te5S3
Space group C2/c (No. 15), 112 atoms in the conventional cell
Cell: a = 15.478 Å, b = 14.311 Å, c = 10.447 Å, β = 108.00 °
Ta ×8 at 0.0812 0.1055 0.7268; neighbours 12 Ta at 2.70–3.13 Å
Ta ×8 at 0.7426 0.6038 0.6687; neighbours 1 S at 2.54 Å, 8 Ta at 2.75–3.25 Å, 2 Te at 2.77–2.89 Å
Ta ×8 at 0.9218 0.8247 0.5275; neighbours 1 S at 2.45 Å, 10 Ta at 2.77–3.37 Å, 1 Te at 3.19 Å
Ta ×8 at 0.0563 0.2464 0.9070; neighbours 2 Te at 2.78–2.89 Å, 10 Ta at 2.86–3.40 Å
Ta ×8 at 0.7332 0.6618 0.9535; neighbours 1 S at 2.45 Å, 11 Ta at 2.70–3.40 Å, 1 Te at 2.80 Å
Ta ×8 at 0.3036 0.4490 0.6420; neighbours 1 S at 2.47 Å, 9 Ta at 2.81–3.20 Å, 2 Te at 2.90–3.65 Å
Ta ×8 at 0.4162 0.4551 0.9889; neighbours 1 S at 2.61 Å, 12 Ta at 2.84–3.17 Å
Ta ×8 at 0.1565 0.2878 0.7191; neighbours 1 S at 2.54 Å, 9 Ta at 2.87–3.40 Å, 2 Te at 2.88–3.04 Å
Ta ×4 at 0.0000 0.9359 0.7500; neighbours 1 S at 2.52 Å, 12 Ta at 2.77–3.23 Å
Ta ×8 at 0.8567 0.7889 0.8026; neighbours 2 S at 2.48–2.67 Å, 10 Ta at 2.81–3.37 Å, 1 Te at 2.83 Å
Ta ×4 at 0.2500 0.2500 0.5000; neighbours 10 Ta at 2.76–3.20 Å, 2 Te at 2.77 Å
Te ×8 at 0.8755 0.6075 0.5262; neighbours 5 Ta at 2.77–3.19 Å
Te ×4 at 0.0000 0.4048 0.7500; neighbours 4 Ta at 2.78–3.04 Å
Te ×8 at 0.8908 0.6037 0.8993; neighbours 5 Ta at 2.77–3.65 Å
S ×8 at 0.2494 0.4264 0.8387; neighbours 6 Ta at 2.45–2.67 Å
S ×4 at 0.0000 0.7597 0.7500; neighbours 5 Ta at 2.45–2.52 Å
Volume 550.2 Å³ per formula unit, formation energy -1126 kJ/mol

### TlTaS3
Space group Pnma (No. 62), 20 atoms in the conventional cell
Cell: a = 9.209 Å, b = 3.485 Å, c = 14.086 Å
Ta ×4 at 0.1622 0.2500 0.4299; neighbours 6 S at 2.24–2.72 Å
Tl ×4 at 0.0256 0.7500 0.1714; neighbours 8 S at 3.10–3.32 Å
S ×4 at 0.0233 0.2500 0.6003; neighbours 3 Ta at 2.48–2.72 Å, 1 Tl at 3.25 Å
S ×4 at 0.2563 0.2500 0.2832; neighbours 1 Ta at 2.24 Å, 4 Tl at 3.10–3.17 Å
S ×4 at 0.1875 0.2500 0.0013; neighbours 2 Ta at 2.44 Å, 3 Tl at 3.13–3.32 Å
Volume 113.0 Å³ per formula unit, formation energy -424 kJ/mol

### Tl6TaVS8
Space group P-43m (No. 215), 16 atoms in the conventional cell
Cell: a = 7.529 Å
Ta ×1 at 0.5000 0.5000 0.5000; neighbours 4 S at 2.27 Å
Tl ×3 at 0.5000 0.5000 0.0000; neighbours 4 S at 3.08 Å
Tl ×3 at 0.0000 0.0000 0.5000; neighbours 4 S at 3.07 Å
V ×1 at 0.0000 0.0000 0.0000; neighbours 4 S at 2.16 Å
S ×4 at 0.8341 0.8341 0.1659; neighbours 1 V at 2.16 Å, 3 Tl at 3.07 Å
S ×4 at 0.3256 0.3256 0.6744; neighbours 1 Ta at 2.27 Å, 3 Tl at 3.08 Å
Volume 426.7 Å³ per formula unit, formation energy -983 kJ/mol

### Ta3VS6
Space group P6_322 (No. 182), 20 atoms in the conventional cell
Cell: a = 5.714 Å, c = 12.211 Å
Ta ×2 at 0.0000 0.0000 0.0000; neighbours 6 S at 2.46 Å
Ta ×4 at 0.6667 0.3333 0.4984; neighbours 6 S at 2.46–2.49 Å
V ×2 at 0.6667 0.3333 0.7500; neighbours 6 S at 2.42 Å
S ×12 at 0.3314 0.9994 0.8711; neighbours 1 V at 2.42 Å, 3 Ta at 2.46–2.49 Å
Volume 172.7 Å³ per formula unit, formation energy -1274 kJ/mol

### Ta3WS8
Space group Imm2 (No. 44), 24 atoms in the conventional cell
Cell: a = 3.270 Å, b = 23.915 Å, c = 5.672 Å
Ta ×2 at 0.0000 0.5000 0.0048; neighbours 6 S at 2.45–2.47 Å
Ta ×4 at 0.0000 0.7499 0.0001; neighbours 6 S at 2.46 Å
W ×2 at 0.5000 0.5000 0.4968; neighbours 6 S at 2.42 Å
S ×4 at 0.0000 0.9348 0.6707; neighbours 1 W at 2.42 Å, 2 Ta at 2.45 Å
S ×4 at 0.5000 0.9362 0.1629; neighbours 2 W at 2.43 Å, 1 Ta at 2.47 Å
S ×4 at 0.5000 0.8156 0.8335; neighbours 3 Ta at 2.46 Å
S ×4 at 0.0000 0.8158 0.3331; neighbours 3 Ta at 2.46 Å
Volume 221.8 Å³ per formula unit, formation energy -1275 kJ/mol


Crystal structures (±0.03 eV per atom)

### ZnTa2S4
Space group P-3m1 (No. 164), 7 atoms in the conventional cell
Cell: a = 3.348 Å, c = 12.280 Å
Ta ×2; neighbours 6 S at 2.47–2.52 Å
Zn ×1; neighbours 6 S at 2.47 Å
S ×2; neighbours 3 Zn at 2.47 Å, 3 Ta at 2.52 Å
S ×2; neighbours 3 Ta at 2.47 Å
Volume 119.2 Å³ per formula unit, formation energy −7.12 eV per formula unit

### TbS3
Space group P1 (No. 1), 4 atoms in the conventional cell
Cell: a = 3.731 Å, b = 3.930 Å, c = 5.976 Å, α = 76.08 °, β = 80.68 °, γ = 89.46 °
Tb ×1; neighbours 8 S at 2.71–3.13 Å
S ×1; neighbours 4 Tb at 2.71–2.82 Å
S ×1; neighbours 1 S at 2.02 Å, 2 Tb at 3.03–3.13 Å
S ×1; neighbours 1 S at 2.02 Å, 2 Tb at 2.72–2.94 Å
Volume 83.9 Å³ per formula unit, formation energy −5.05 eV per formula unit

### Tb5S7
Space group C2/m (No. 12), 24 atoms in the conventional cell
Cell: a = 12.806 Å, b = 3.816 Å, c = 11.542 Å, β = 104.80 °
Tb ×2; neighbours 6 S at 2.67–2.74 Å
Tb ×4; neighbours 6 S at 2.68–2.80 Å
Tb ×4; neighbours 7 S at 2.73–2.94 Å
S ×2; neighbours 4 Tb at 2.70 Å
S ×4; neighbours 5 Tb at 2.74–2.94 Å
S ×4; neighbours 4 Tb at 2.67–2.73 Å
S ×4; neighbours 5 Tb at 2.75–2.93 Å
Volume 272.6 Å³ per formula unit, formation energy −28.59 eV per formula unit

### Tb2S3
Space group I-42d (No. 122), 80 atoms in the conventional cell
Cell: a = 8.275 Å, c = 24.784 Å
Tb ×16; neighbours 8 S at 2.72–3.13 Å
Tb ×8; neighbours 8 S at 2.74–2.97 Å
Tb ×8; neighbours 8 S at 2.75–3.03 Å
S ×16; neighbours 6 Tb at 2.75–3.13 Å
S ×16; neighbours 5 Tb at 2.72–2.96 Å
S ×16; neighbours 5 Tb at 2.72–2.97 Å
Volume 106.1 Å³ per formula unit, formation energy −11.84 eV per formula unit